## Polymorphs of KEr3F10 (computed, machine-learned potential, ±2 kcal/mol)

1) Fm-3m, 188.4 Å³ per formula unit, relative energy 0.0 kcal/mol; a = 11.465 Å
   K: 16 F at 2.74–3.17 Å
   Er: 8 F at 2.19–2.33 Å
   F: 2 to 3 Er at 2.19–2.33 Å, 1 to 2 K at 2.74–3.17 Å
2) R-3m, 188.6 Å³ per formula unit, relative energy 0.4 kcal/mol; a = 8.108 Å, c = 79.507 Å
   K: 15 to 16 F at 2.70–3.25 Å
   Er: 8 F at 2.18–2.35 Å
   F: 2 to 3 Er at 2.18–2.35 Å, 0 to 2 K at 2.70–3.25 Å

* * *

## Polymorphs of KErH4P4O18 (±7 meV/atom)

A) C2/c, 403.4 Å³ per formula unit, energy above the lowest 49 meV/atom; a = 11.380 Å, b = 9.546 Å, c = 14.877 Å, β = 93.2 °
   K: 8 O at 2.64–3.20 Å
   Er: 8 O at 2.23–2.33 Å
   P: 4 O at 1.46–1.63 Å
   H: 1 O at 0.98–1.02 Å
   O: 0 to 2 P at 1.46–1.63 Å, 0 to 1 O at 1.34 Å, 0 to 1 Er at 2.23–2.33 Å, 0 to 1 K at 2.64–3.20 Å, 0 to 1 H at 0.98–1.02 Å
B) P-1, 395.1 Å³ per formula unit, energy above the lowest 0 meV/atom; a = 7.294 Å, b = 7.577 Å, c = 14.605 Å, α = 99.7 °, β = 95.2 °, γ = 93.4 °
   K: 7 O at 2.60–3.54 Å
   Er: 8 O at 2.21–2.61 Å
   P: 4 O at 1.45–1.63 Å
   H: 1 O at 0.98–1.03 Å
   O: 0 to 2 P at 1.45–1.63 Å, 0 to 2 O at 1.34–1.47 Å, 0 to 1 Er at 2.21–2.61 Å, 0 to 1 K at 2.60–3.54 Å, 0 to 1 H at 0.98–1.03 Å

* * *

## Polymorphs of KErMo2O8 (±1.9 kcal/mol)

a) C2/c, 154.2 Å³ per formula unit, relative energy 0.0 kcal/mol; a = 10.526 Å, b = 10.165 Å, c = 7.647 Å, β = 131.1 °
   K (0.500, 0.695, 0.750): 12 O at 2.71–3.20 Å
   Er (0.500, 0.269, 0.750): 8 O at 2.23–2.58 Å
   Mo (0.304, 0.997, 0.758): 6 O at 1.74–2.45 Å
   O (0.309, 0.916, 0.562): 2 Mo at 1.74–2.45 Å, 2 K at 2.71 Å
   O (0.770, 0.159, 0.876): 1 Mo at 1.82 Å, 2 Er at 2.34–2.58 Å, 1 K at 3.17 Å
   O (0.526, 0.109, 0.970): 2 Mo at 1.95–2.09 Å, 1 Er at 2.23 Å, 1 K at 3.06 Å
   O (0.124, 0.925, 0.692): 1 Mo at 1.77 Å, 1 Er at 2.27 Å, 2 K at 2.97–3.20 Å

b) Pbcn, 179.7 Å³ per formula unit, relative energy 1.8 kcal/mol; a = 5.041 Å, b = 18.119 Å, c = 7.870 Å
   K (0.000, 0.228, 0.750): 8 O at 2.67–3.40 Å
   Er (0.000, 0.995, 0.750): 8 O at 2.26–2.46 Å
   Mo (0.021, 0.601, 0.514): 6 O at 1.72–2.69 Å
   O (0.110, 0.688, 0.980): 1 Mo at 1.72 Å, 2 K at 2.67–2.77 Å
   O (0.268, 0.900, 0.835): 1 Mo at 1.76 Å, 1 Er at 2.29 Å, 1 K at 3.40 Å
   O (0.250, 0.967, 0.505): 2 Mo at 1.85–2.69 Å, 2 Er at 2.36–2.46 Å
   O (0.243, 0.594, 0.691): 2 Mo at 1.79–2.68 Å, 1 Er at 2.26 Å, 1 K at 2.78 Å

* * *

## Polymorphs of KEu3 (±0.6 kcal/mol)

1) I4/mmm, 213.9 Å³ per formula unit, relative energy 0.0 kcal/mol; a = 5.943 Å, c = 12.115 Å
   K (0.000, 0.000, 0.000): 12 Eu at 4.20–4.24 Å
   Eu (0.500, 0.000, 0.750): 8 Eu at 4.20–4.24 Å, 4 K at 4.24 Å
   Eu (0.000, 0.000, 0.500): 4 K at 4.20 Å, 8 Eu at 4.24 Å
2) Pm-3m, 214.2 Å³ per formula unit, relative energy 0.3 kcal/mol; a = 5.983 Å
   K (0.000, 0.000, 0.000): 12 Eu at 4.23 Å
   Eu (0.000, 0.500, 0.500): 8 Eu at 4.23 Å, 4 K at 4.23 Å
3) Fm-3m, 210.7 Å³ per formula unit, relative energy 0.5 kcal/mol; a = 9.446 Å
   K (0.500, 0.500, 0.000): 14 Eu at 4.09–4.72 Å
   Eu (0.750, 0.250, 0.750): 10 Eu at 4.09–4.72 Å, 4 K at 4.09 Å
   Eu (0.500, 0.000, 0.000): 8 Eu at 4.09 Å, 6 K at 4.72 Å